Relaxed crystal structures (calculated, machine-learned potential, ±0.03 eV/atom)

### Li3Cu3P2O8
Space group P1 (No. 1), 32 atoms in the conventional cell
Cell: a = 5.361 Å, b = 6.165 Å, c = 10.038 Å, α = 89.51 °, β = 88.71 °, γ = 89.08 °
Li ×1 at 0.1595 0.0011 0.2493
Li ×1 at 0.1503 0.9995 0.7492
Li ×1 at 0.3344 0.2472 0.5010
Li ×1 at 0.6712 0.2455 0.7479
Li ×1 at 0.6766 0.2529 0.2608
Li ×1 at 0.8462 0.5015 0.5095
Cu ×1 at 0.3497 0.2775 0.9880
Cu ×1 at 0.7739 0.5064 0.0094
Cu ×1 at 0.6608 0.7343 0.2685
Cu ×1 at 0.6518 0.7440 0.7693
Cu ×1 at 0.3605 0.7631 0.4981
Cu ×1 at 0.3482 0.7233 0.9920
P ×1 at 0.8404 0.0069 0.0042
P ×1 at 0.8369 0.0095 0.5021
P ×1 at 0.1652 0.4908 0.7382
P ×1 at 0.1674 0.4931 0.2567
O ×1 at 0.8394 0.0088 0.3486
O ×1 at 0.1046 0.0173 0.5543
O ×1 at 0.8324 0.0118 0.8511
O ×1 at 0.1081 0.0001 0.0536
O ×1 at 0.6867 0.2083 0.5532
O ×1 at 0.7000 0.2056 0.0642
O ×1 at 0.3143 0.2894 0.7870
O ×1 at 0.3205 0.2958 0.3055
O ×1 at 0.1519 0.4928 0.1039
O ×1 at 0.9015 0.4837 0.3175
O ×1 at 0.1763 0.4940 0.5856
O ×1 at 0.8932 0.4776 0.7885
O ×1 at 0.2873 0.7090 0.2974
O ×1 at 0.2782 0.7036 0.7897
O ×1 at 0.7153 0.7981 0.5551
O ×1 at 0.6974 0.8075 0.0581
Volume 165.8 Å³ per formula unit, formation energy -2.048 eV/atom

---

### LiCuPO4
Space group Cc (No. 9), 224 atoms in the conventional cell
Cell: a = 16.748 Å, b = 9.663 Å, c = 16.316 Å, β = 100.58 °
Li ×4 at 0.4237 0.6993 0.1243
Li ×4 at 0.3868 0.1686 0.1237
Li ×4 at 0.3395 0.6695 0.3767
Li ×4 at 0.3005 0.2064 0.3756
Li ×4 at 0.1723 0.4512 0.1246
Li ×4 at 0.1395 0.9178 0.1265
Li ×4 at 0.0910 0.9237 0.3773
Li ×4 at 0.0483 0.4540 0.3748
Cu ×4 at 0.4968 0.2918 0.0063
Cu ×4 at 0.3634 0.9491 0.2542
Cu ×4 at 0.3335 0.4211 0.2500
Cu ×4 at 0.2780 0.5708 0.0050
Cu ×4 at 0.2434 0.0411 0.0064
Cu ×4 at 0.1182 0.6942 0.2563
Cu ×4 at 0.0796 0.1714 0.2525
Cu ×4 at 0.0241 0.3244 0.0024
P ×4 at 0.4909 0.4106 0.1923
P ×4 at 0.4324 0.4218 0.4398
P ×4 at 0.3905 0.9542 0.4396
P ×4 at 0.2709 0.6922 0.1902
P ×4 at 0.2379 0.1635 0.1925
P ×4 at 0.1792 0.6687 0.4399
P ×4 at 0.1465 0.2089 0.4422
P ×4 at 0.0176 0.4436 0.1891
O ×4 at 0.0015 0.3468 0.1132
O ×4 at 0.4810 0.5674 0.2002
O ×4 at 0.4431 0.0323 0.1956
O ×4 at 0.4134 0.1409 0.0153
O ×4 at 0.4615 0.0468 0.4258
O ×4 at 0.3978 0.6075 0.0190
O ×4 at 0.4076 0.3403 0.1872
O ×4 at 0.4433 0.5777 0.4268
O ×4 at 0.3661 0.8629 0.3614
O ×4 at 0.3718 0.3666 0.3652
O ×4 at 0.3426 0.7860 0.1822
O ×4 at 0.3195 0.0490 0.4512
O ×4 at 0.2710 0.1221 0.1143
O ×4 at 0.2899 0.5998 0.2687
O ×4 at 0.2993 0.1128 0.2687
O ×4 at 0.2545 0.5939 0.1151
O ×4 at 0.2310 0.3207 0.1999
O ×4 at 0.2633 0.6007 0.4467
O ×4 at 0.1957 0.7789 0.1971
O ×4 at 0.1690 0.8837 0.0195
O ×4 at 0.2165 0.3034 0.4291
O ×4 at 0.1437 0.3626 0.0183
O ×4 at 0.1541 0.0953 0.1875
O ×4 at 0.1899 0.8243 0.4271
O ×4 at 0.1183 0.6133 0.3643
O ×4 at 0.1267 0.1151 0.3653
O ×4 at 0.0908 0.5350 0.1821
O ×4 at 0.0730 0.2999 0.4514
O ×4 at 0.0239 0.8728 0.1134
O ×4 at 0.0536 0.8598 0.2670
O ×4 at 0.0342 0.3519 0.2681
O ×4 at 0.0157 0.8507 0.4466
Volume 81.1 Å³ per formula unit, formation energy -2.108 eV/atom

---

### LiCuP3O9
Space group Pbcm (No. 57), 56 atoms in the conventional cell
Cell: a = 5.060 Å, b = 11.546 Å, c = 13.184 Å
Li ×4 at 0.0634 0.0009 0.2500
Cu ×4 at 0.0000 0.0000 0.0000
P ×4 at 0.2602 0.7500 0.0000
P ×8 at 0.4666 0.0918 0.6411
O ×8 at 0.1101 0.6519 0.0442
O ×8 at 0.1820 0.4393 0.1263
O ×8 at 0.3287 0.9990 0.1287
O ×4 at 0.5087 0.8513 0.2500
O ×8 at 0.4696 0.7050 0.5798
Volume 192.6 Å³ per formula unit, formation energy -2.232 eV/atom

---

### Li3CuPO5
Space group Pna2_1 (No. 33), 40 atoms in the conventional cell
Cell: a = 5.260 Å, b = 15.565 Å, c = 4.904 Å
Li ×4 at 0.1578 0.5946 0.0033
Li ×4 at 0.8288 0.9967 0.5021
Li ×4 at 0.8193 0.8018 0.4938
Cu ×4 at 0.6518 0.7048 0.0066
P ×4 at 0.6722 0.0977 0.9967
O ×4 at 0.8160 0.8041 0.1113
O ×4 at 0.8971 0.4016 0.1005
O ×4 at 0.8148 0.0185 0.1056
O ×4 at 0.8083 0.1806 0.0937
O ×4 at 0.8232 0.5951 0.1815
Volume 100.4 Å³ per formula unit, formation energy -2.223 eV/atom